Mixtures of solids and their lowest-energy products at 0 K (computed)

BBr3 + 3 Tl → B + 3 TlBr   -63 ± 3 kcal/mol
VCl5 + CCl4: no products of lower energy found

2 BBr3 + 5 W -> 2 WB + 3 WBr2
Formation energies (eV): BBr3 -2.419; W 0.000; WB -0.682; WBr2 -1.574.
ΔE = 2×(-0.682) + 3×(-1.574) − 2×(-2.419) − 5×(0.000) ≈ -1.25 ± 0.3 eV

3 KF + RuF3 -> K3RuF6
Formation energies (eV): KF -5.89; RuF3 -6.59; K3RuF6 -25.24.
ΔE = 1×(-25.24) − 3×(-5.89) − 1×(-6.59) = -0.98 ± 0.07 eV

CrCl3 + GaCl3: no products of lower energy found

3 YBr3 + 3 Sm -> Y + 3 SmBr2 + Y2Br3
Formation energies (eV): YBr3 -8.644; Sm 0.000; Y 0.000; SmBr2 -6.800; Y2Br3 -8.841.
ΔE = 1×(0.000) + 3×(-6.800) + 1×(-8.841) − 3×(-8.644) − 3×(0.000) ≈ -3.31 ± 0.3 eV

TiTe2 + MoTe2: no products of lower energy found

CaI2 + ZnI2: no products of lower energy found

2 CoF3 + 2 Hg -> 2 CoF2 + Hg2F2
Formation energies (eV): CoF3 -8.161; Hg 0.000; CoF2 -6.976; Hg2F2 -5.059.
ΔE = 2×(-6.976) + 1×(-5.059) − 2×(-8.161) − 2×(0.000) ≈ -2.69 ± 0.2 eV

DyCl3 + SiCl4: no products of lower energy found

BBr3 + ThBr4: no products of lower energy found
SbBr3 + Y = Sb + YBr3   -583 ± 10 kJ/mol
ScI3 + 3 Cs = Sc + 3 CsI   -543 ± 13 kJ/mol

BBr3 + PdBr2: no products of lower energy found
ErF3 + MgF2: no products of lower energy found
PrCl3 + FeCl3: no products of lower energy found

BBr3 + NaBr: no products of lower energy found
ScF3 + TcF4: no products of lower energy found

BBr3 + Ti → B + TiBr3   -3.18 ± 0.1 eV
OsTe2 + Ir → Os + IrTe2   -0.46 ± 0.15 eV